Crystal structure (computed, ±0.7 kcal/mol per atom)

Mn6O7F5
Space group P1 (No. 1), 36 atoms in the conventional cell
Cell: a = 4.428 Å, b = 5.550 Å, c = 14.965 Å, α = 90.30 °, β = 90.77 °, γ = 90.34 °
Mn ×1; neighbours 4 O at 1.86–2.08 Å, 2 F at 1.92–2.21 Å
Mn ×1; neighbours 3 O at 1.88–1.94 Å, 3 F at 2.01–2.09 Å
Mn ×1; neighbours 4 O at 1.86–2.08 Å, 2 F at 1.93–2.20 Å
Mn ×1; neighbours 3 O at 1.88–1.99 Å, 3 F at 1.95–2.11 Å
Mn ×1; neighbours 3 O at 1.86–1.94 Å, 3 F at 1.95–2.09 Å
Mn ×1; neighbours 3 O at 1.88–1.96 Å, 3 F at 2.02–2.11 Å
Mn ×1; neighbours 4 O at 1.90–1.98 Å, 2 F at 2.07–2.11 Å
Mn ×1; neighbours 3 O at 1.88–1.95 Å, 3 F at 1.95–2.11 Å
Mn ×1; neighbours 4 O at 1.90–1.97 Å, 2 F at 2.05–2.10 Å
Mn ×1; neighbours 4 O at 1.79–1.95 Å, 2 F at 1.93–1.99 Å
Mn ×1; neighbours 4 O at 1.79–1.94 Å, 2 F at 1.93–2.00 Å
Mn ×1; neighbours 3 O at 1.89–1.96 Å, 3 F at 1.94–2.11 Å
O ×1; neighbours 3 Mn at 1.86–1.94 Å
O ×1; neighbours 3 Mn at 1.88–1.94 Å
O ×1; neighbours 3 Mn at 1.86–1.96 Å
O ×1; neighbours 3 Mn at 1.88–1.99 Å
O ×1; neighbours 3 Mn at 1.86–2.00 Å
O ×1; neighbours 3 Mn at 1.88–1.99 Å
O ×1; neighbours 3 Mn at 1.79–2.08 Å
O ×1; neighbours 3 Mn at 1.79–2.08 Å
O ×1; neighbours 3 Mn at 1.88–1.96 Å
O ×1; neighbours 3 Mn at 1.82–1.97 Å
O ×1; neighbours 3 Mn at 1.92–1.95 Å
O ×1; neighbours 3 Mn at 1.81–1.98 Å
O ×1; neighbours 3 Mn at 1.89–1.95 Å
O ×1; neighbours 3 Mn at 1.92–1.96 Å
F ×1; neighbours 3 Mn at 1.93–2.10 Å
F ×1; neighbours 3 Mn at 1.94–2.11 Å
F ×1; neighbours 3 Mn at 1.95–2.11 Å
F ×1; neighbours 3 Mn at 1.93–2.11 Å
F ×1; neighbours 3 Mn at 1.93–2.09 Å
F ×1; neighbours 3 Mn at 1.92–2.09 Å
F ×1; neighbours 3 Mn at 2.00–2.21 Å
F ×1; neighbours 3 Mn at 1.99–2.20 Å
F ×1; neighbours 3 Mn at 1.95–2.11 Å
F ×1; neighbours 3 Mn at 1.95–2.11 Å
Volume 183.9 Å³ per formula unit, formation energy -922 kcal/mol